## Mixtures of solids and their lowest-energy products at 0 K (calculated)

2 GaCl3 + 3 Cd -> 2 Ga + 3 CdCl2   -33 ± 5 kcal/mol
Li2Se + K: no products of lower energy found
Gd2Se3 + In: no products of lower energy found
EuCl2 + Mg: no products of lower energy found
Er2Te3 + Sb2Te3: no products of lower energy found
AgI + LaI3: no products of lower energy found
CrF3 + RuF4: no products of lower energy found
5 ReF7 + 7 Nb -> 5 Re + 7 NbF5   -1285 ± 18 kcal/mol
NbI5 + SmI3: no products of lower energy found
Pr2S3 + SrS -> SrPr2S4   0 ± 4 kcal/mol

Y2O3 + Ti: no products of lower energy found
LaCl3 + BiCl3: no products of lower energy found
Lu2Te3 + Al: no products of lower energy found
SbCl3 + ReCl4: no products of lower energy found

Li2S + Sc: no products of lower energy found

GdBr3 + Cd: no products of lower energy found

HfBr4 + ScBr3: no products of lower energy found
LuF3 + SnF4 ⟶ LuSnF7   -79 ± 6 kJ/mol
4 PdO + 4 Pb ⟶ 2 PbO + Pd3Pb + PdPbO2   -468 ± 20 kJ/mol
3 VF5 + 5 Pr ⟶ 3 V + 5 PrF3   -3974 ± 40 kJ/mol
K2Se + MgSe: no products of lower energy found
HfI4 + YI3: no products of lower energy found
EuF2 + PuF4 ⟶ EuF3 + PuF3   -157 ± 6 kJ/mol
CdF2 + SnF2: no products of lower energy found
Lu2S3 + 2 Tm ⟶ Lu + LuS + 2 TmS   -143 ± 20 kJ/mol
3 PtO2 + 4 Fe ⟶ 3 Pt + 2 Fe2O3   -1164 ± 20 kJ/mol

WSe2 + PdSe2: no products of lower energy found
YbBr3 + AlBr3: no products of lower energy found
TmCl3 + Ni: no products of lower energy found

3 HgSe + 2 Pu → 3 Hg + Pu2Se3
Formation energies (kJ/mol): HgSe -53; Pu 0; Hg 0; Pu2Se3 -951.
ΔE = 3×(0) + 1×(-951) − 3×(-53) − 2×(0) = -792 ± 30 kJ/mol

3 K2S + 2 Gd → 5 K + GdS + KGdS2
Formation energies (kJ/mol): K2S -363; Gd 0; K 0; GdS -443; KGdS2 -828.
ΔE = 5×(0) + 1×(-443) + 1×(-828) − 3×(-363) − 2×(0) = -182 ± 40 kJ/mol

TbBr3 + Nb: no products of lower energy found

Ag2Te + WTe2: no products of lower energy found